## Crystal structures (calculated, ±5 kJ/mol per atom)

### Rb2Cd2Mo3O12
Space group P1 (No. 1), 76 atoms in the conventional cell
Cell: a = 10.893 Å, b = 11.016 Å, c = 11.031 Å, α = 89.95 °, β = 89.34 °, γ = 89.45 °
Rb: neighbours 8 to 10 O at 2.78–3.74 Å
Cd: neighbours 6 O at 2.18–2.37 Å
Mo: neighbours 4 O at 1.74–1.78 Å
O: neighbours 1 Mo at 1.74–1.78 Å, 1 Cd at 2.18–2.37 Å, 0 to 3 Rb at 2.78–3.74 Å
Volume 330.9 Å³ per formula unit, formation energy -3639 kJ/mol

---

### SrAlGa
Space group P-6m2 (No. 187), 3 atoms in the conventional cell
Cell: a = 4.392 Å, c = 4.747 Å
Sr ×1; neighbours 6 Al at 3.47 Å, 6 Ga at 3.47 Å, 8 Sr at 4.39–4.75 Å
Al ×1; neighbours 3 Ga at 2.54 Å, 6 Sr at 3.47 Å
Ga ×1; neighbours 3 Al at 2.54 Å, 6 Sr at 3.47 Å
Volume 79.3 Å³ per formula unit, formation energy -120 kJ/mol

* * *

## Crystal structures (±0.03 eV/atom)

Cs2ErAuCl6
Space group Fm-3m (No. 225), 40 atoms in the conventional cell
Cell: a = 10.599 Å
Cs ×8 at 0.7500 0.7500 0.7500; neighbours 12 Cl at 3.75 Å
Er ×4 at 0.5000 0.0000 0.5000; neighbours 6 Cl at 2.59 Å
Au ×4 at 0.5000 0.0000 0.0000; neighbours 6 Cl at 2.71 Å
Cl ×24 at 0.7445 0.0000 0.5000; neighbours 1 Er at 2.59 Å, 1 Au at 2.71 Å, 4 Cs at 3.75 Å
Volume 297.6 Å³ per formula unit, formation energy -2.009 eV/atom
Same arrangement of atoms: ZnEu2WO6, Cs2AuSbCl6, Ba2ZrSnO6, K2LiTaI6

Mn2P2O7F2
Space group P2_1/c (No. 14), 52 atoms in the conventional cell
Cell: a = 9.908 Å, b = 6.744 Å, c = 10.840 Å, β = 90.95 °
Mn ×2 at 0.5000 0.0000 0.5000; neighbours 4 O at 1.89–1.92 Å, 2 F at 2.13 Å
Mn ×2 at 0.0000 0.0000 0.5000; neighbours 4 O at 1.88–2.19 Å, 2 F at 1.93 Å
Mn ×4 at 0.7558 0.9826 0.3197; neighbours 2 F at 1.82–1.89 Å, 4 O at 1.89–2.43 Å
P ×4 at 0.2426 0.7177 0.4248; neighbours 4 O at 1.51–1.59 Å
P ×4 at 0.2630 0.2925 0.4430; neighbours 4 O at 1.49–1.60 Å
O ×4 at 0.8177 0.8267 0.4614; neighbours 1 P at 1.54 Å, 2 Mn at 1.95–2.19 Å
O ×4 at 0.6662 0.1453 0.5005; neighbours 1 P at 1.52 Å, 2 Mn at 1.92–2.43 Å
O ×4 at 0.2546 0.5129 0.4961; neighbours 2 P at 1.59 Å
O ×4 at 0.0978 0.7897 0.4312; neighbours 1 P at 1.52 Å, 1 Mn at 1.88 Å
O ×4 at 0.4099 0.2313 0.4435; neighbours 1 P at 1.51 Å, 1 Mn at 1.89 Å
O ×4 at 0.2880 0.6869 0.2939; neighbours 1 P at 1.51 Å, 1 Mn at 1.89 Å
O ×4 at 0.1953 0.2892 0.3189; neighbours 1 P at 1.49 Å, 1 Mn at 2.05 Å
F ×4 at 0.5788 0.9102 0.3271; neighbours 2 Mn at 1.82–2.13 Å
F ×4 at 0.9327 0.0821 0.3403; neighbours 2 Mn at 1.89–1.93 Å
Volume 181.1 Å³ per formula unit, formation energy -2.397 eV/atom

Ca3Fe2Hf2SiO12
Space group I4_1/acd (No. 142), 160 atoms in the conventional cell, origin choice 2
Cell: a = 12.620 Å, c = 12.407 Å
Ca ×16 at 0.6242 0.0000 0.2500; neighbours 8 O at 2.37–2.70 Å
Ca ×8 at 0.0000 0.7500 0.3750; neighbours 8 O at 2.47 Å
Hf ×16 at 0.7500 0.7500 0.2500; neighbours 6 O at 2.05–2.12 Å
Fe ×16 at 0.2500 0.3759 0.0000; neighbours 4 O at 1.87 Å
Si ×8 at 0.5000 0.2500 0.6250; neighbours 4 O at 1.64 Å
O ×32 at 0.4570 0.1566 0.0445; neighbours 1 Si at 1.64 Å, 1 Hf at 2.12 Å, 2 Ca at 2.47–2.70 Å
O ×32 at 0.6516 0.9740 0.4474; neighbours 1 Fe at 1.87 Å, 1 Hf at 2.05 Å, 2 Ca at 2.37–2.50 Å
O ×32 at 0.4717 0.0585 0.3476; neighbours 1 Fe at 1.88 Å, 1 Hf at 2.06 Å, 2 Ca at 2.39–2.47 Å
Volume 247.0 Å³ per formula unit, formation energy -3.161 eV/atom
Same arrangement of atoms: Ca3Fe2Zr2SiO12, Ca3Ga2Sn2SiO12